# Crystal structures (calculated, from a machine-learned potential, ±0.05 eV per atom)

PdBi
Space group Cmc2_1 (No. 36), 32 atoms in the conventional cell
Cell: a = 8.642 Å, b = 7.193 Å, c = 10.573 Å
Bi ×8 at 0.2732 0.3780 0.7204; neighbours 7 Pd at 2.84–3.02 Å, 5 Bi at 3.51–3.62 Å
Bi ×4 at 0.5000 0.8780 0.0065; neighbours 7 Pd at 2.86–2.90 Å, 4 Bi at 3.51–3.69 Å
Bi ×4 at 0.5000 0.6347 0.5024; neighbours 7 Pd at 2.85–3.29 Å, 6 Bi at 3.51–3.69 Å
Pd ×4 at 0.5000 0.9128 0.2769; neighbours 3 Pd at 2.84–2.99 Å, 7 Bi at 2.86–3.11 Å
Pd ×4 at 0.5000 0.6717 0.7708; neighbours 3 Pd at 2.83–2.99 Å, 7 Bi at 2.84–3.29 Å
Pd ×8 at 0.2547 0.6219 0.9453; neighbours 2 Pd at 2.83 Å, 7 Bi at 2.87–3.02 Å
Volume 41.1 Å³ per formula unit, formation energy -0.62 eV per formula unit

---

Mg6NbVO8
Space group P4/mmm (No. 123), 16 atoms in the conventional cell
Cell: a = 4.282 Å, c = 8.573 Å
Mg ×1 at 0.0000 0.0000 0.0000; neighbours 6 O at 2.14 Å
Mg ×1 at 0.0000 0.0000 0.5000; neighbours 6 O at 2.14 Å
Mg ×4 at 0.5000 0.0000 0.2459; neighbours 6 O at 2.11–2.18 Å
Nb ×1 at 0.5000 0.5000 0.5000; neighbours 6 O at 2.14–2.21 Å
V ×1 at 0.5000 0.5000 0.0000; neighbours 6 O at 2.08–2.14 Å
O ×2 at 0.5000 0.5000 0.2423; neighbours 1 V at 2.08 Å, 4 Mg at 2.14 Å, 1 Nb at 2.21 Å
O ×2 at 0.0000 0.0000 0.2505; neighbours 6 Mg at 2.14 Å
O ×2 at 0.5000 0.0000 0.0000; neighbours 4 Mg at 2.11–2.14 Å, 2 V at 2.14 Å
O ×2 at 0.5000 0.0000 0.5000; neighbours 2 Nb at 2.14 Å, 4 Mg at 2.14–2.18 Å
Volume 157.2 Å³ per formula unit, formation energy -42.41 eV per formula unit

---

LaSiNO2
Space group P1 (No. 1), 30 atoms in the conventional cell
Cell: a = 6.997 Å, b = 7.185 Å, c = 10.050 Å, α = 79.05 °, β = 83.83 °, γ = 62.99 °
La ×1 at 0.0535 0.8712 0.5157; neighbours 6 N at 2.39–2.82 Å, 4 O at 2.53–2.64 Å
La ×1 at 0.0173 0.9891 0.0150; neighbours 6 O at 2.49–2.92 Å, 4 N at 2.56–3.47 Å
La ×1 at 0.6943 0.6246 0.4772; neighbours 6 O at 2.38–3.10 Å, 2 N at 2.51–3.23 Å
La ×1 at 0.6641 0.6957 0.0034; neighbours 6 O at 2.36–3.02 Å, 1 Si at 2.88 Å
La ×1 at 0.3387 0.2586 0.5130; neighbours 6 O at 2.38–3.35 Å, 1 N at 2.58 Å, 1 Si at 2.99 Å
La ×1 at 0.3412 0.3480 0.9766; neighbours 6 O at 2.45–2.92 Å, 1 Si at 2.89 Å
Si ×1 at 0.4298 0.7428 0.7532; neighbours 2 O at 1.64–1.67 Å, 1 N at 1.82 Å
Si ×1 at 0.9490 0.5444 0.7774; neighbours 2 O at 1.64–1.66 Å, 1 La at 2.88 Å
Si ×1 at 0.6377 0.1310 0.7400; neighbours 2 O at 1.69 Å, 1 N at 1.83 Å, 1 La at 2.99 Å
Si ×1 at 0.0083 0.3932 0.2217; neighbours 2 O at 1.63–1.67 Å, 2 Si at 2.40–2.43 Å
Si ×1 at 0.3474 0.0756 0.2291; neighbours 2 O at 1.66–1.69 Å, 1 Si at 2.43 Å, 1 La at 2.89 Å
Si ×1 at 0.6903 0.3399 0.2446; neighbours 2 O at 1.63 Å, 1 N at 1.76 Å, 1 Si at 2.40 Å
N ×1 at 0.8725 0.1717 0.6729; neighbours 1 N at 1.30 Å, 1 Si at 1.83 Å, 2 La at 2.67–3.23 Å
N ×1 at 0.0399 0.0501 0.7458; neighbours 2 N at 1.30–1.32 Å, 2 La at 2.66–2.82 Å
N ×1 at 0.2290 0.0060 0.6858; neighbours 1 N at 1.32 Å, 1 Si at 1.82 Å, 2 La at 2.58–2.74 Å
N ×1 at 0.8227 0.0790 0.3298; neighbours 2 N at 1.44–1.47 Å, 1 Si at 1.76 Å, 2 La at 2.39–3.37 Å
N ×1 at 0.8114 0.8827 0.3344; neighbours 2 N at 1.44 Å, 3 La at 2.51–3.47 Å
N ×1 at 0.0013 0.9019 0.2738; neighbours 2 N at 1.45–1.47 Å, 2 La at 2.45–2.56 Å
O ×1 at 0.6692 0.9825 0.6195; neighbours 1 Si at 1.69 Å, 3 La at 2.45–3.10 Å
O ×1 at 0.5182 0.4513 0.3615; neighbours 1 Si at 1.63 Å, 2 La at 2.49–2.58 Å
O ×1 at 0.4053 0.6291 0.6329; neighbours 1 Si at 1.64 Å, 3 La at 2.41–3.35 Å
O ×1 at 0.0158 0.5221 0.6174; neighbours 1 Si at 1.64 Å, 3 La at 2.48–2.64 Å
O ×1 at 0.3302 0.6981 0.9080; neighbours 1 Si at 1.67 Å, 3 La at 2.45–2.61 Å
O ×1 at 0.0210 0.3242 0.8904; neighbours 1 Si at 1.66 Å, 3 La at 2.50–3.02 Å
O ×1 at 0.6359 0.3553 0.0881; neighbours 1 Si at 1.63 Å, 3 La at 2.48–2.92 Å
O ×1 at 0.3579 0.9565 0.3882; neighbours 1 Si at 1.66 Å, 3 La at 2.56–2.65 Å
O ×1 at 0.0328 0.4274 0.3734; neighbours 1 Si at 1.63 Å, 2 La at 2.38 Å
O ×1 at 0.0134 0.5855 0.1006; neighbours 1 Si at 1.67 Å, 3 La at 2.45–2.88 Å
O ×1 at 0.3565 0.9418 0.1057; neighbours 1 Si at 1.69 Å, 3 La at 2.36–2.92 Å
O ×1 at 0.6954 0.0209 0.9050; neighbours 1 Si at 1.70 Å, 3 La at 2.45–2.67 Å
Volume 73.6 Å³ per formula unit, formation energy -10.15 eV per formula unit

---

Ca3Fe2TiO8
Space group P2_1 (No. 4), 28 atoms in the conventional cell
Cell: a = 5.502 Å, b = 5.433 Å, c = 11.137 Å, β = 90.04 °
Ca ×2 at 0.2736 0.4687 0.8131; neighbours 8 O at 2.28–3.08 Å
Ca ×2 at 0.2727 0.4689 0.1866; neighbours 8 O at 2.29–3.09 Å
Ca ×2 at 0.2703 0.5272 0.5006; neighbours 10 O at 2.40–3.12 Å
Ti ×2 at 0.2344 0.9967 0.3363; neighbours 6 O at 1.84–2.19 Å
Fe ×2 at 0.1866 0.9444 0.0007; neighbours 4 O at 1.84–1.91 Å
Fe ×2 at 0.2445 0.9972 0.6721; neighbours 6 O at 1.96–2.10 Å
O ×2 at 0.5260 0.7680 0.6469; neighbours 1 Ti at 1.99 Å, 1 Fe at 2.01 Å, 4 Ca at 2.42–2.83 Å
O ×2 at 0.5171 0.7735 0.3524; neighbours 1 Ti at 1.98 Å, 1 Fe at 2.01 Å, 4 Ca at 2.42–2.82 Å
O ×2 at 0.0209 0.7222 0.7020; neighbours 1 Ti at 1.91 Å, 1 Fe at 1.96 Å, 3 Ca at 2.32–2.83 Å
O ×2 at 0.0276 0.7283 0.2970; neighbours 1 Ti at 1.90 Å, 1 Fe at 1.98 Å, 3 Ca at 2.31–2.85 Å
O ×2 at 0.1250 0.5981 0.9998; neighbours 2 Fe at 1.91 Å, 2 Ca at 2.34 Å
O ×2 at 0.3244 0.0272 0.8556; neighbours 2 Fe at 1.84–2.10 Å, 3 Ca at 2.29–3.08 Å
O ×2 at 0.3251 0.0281 0.1453; neighbours 1 Fe at 1.84 Å, 1 Ti at 2.19 Å, 3 Ca at 2.28–3.09 Å
O ×2 at 0.1639 0.9835 0.4979; neighbours 1 Ti at 1.84 Å, 1 Fe at 1.99 Å, 4 Ca at 2.40–3.12 Å
Volume 166.4 Å³ per formula unit, formation energy -39.34 eV per formula unit


# Crystal structures (±1.2 kcal/mol per atom)

### AgCrHfS4
Space group P1 (No. 1), 56 atoms in the conventional cell
Cell: a = 6.986 Å, b = 11.821 Å, c = 13.003 Å, α = 91.08 °, β = 90.33 °, γ = 90.87 °
Hf ×1 at 0.1123 0.1183 0.6774
Hf ×1 at 0.8813 0.8890 0.1975
Hf ×1 at 0.1386 0.3729 0.1938
Hf ×1 at 0.8629 0.6173 0.6861
Hf ×1 at 0.3548 0.8843 0.8293
Hf ×1 at 0.6371 0.3763 0.8348
Hf ×1 at 0.3967 0.6267 0.3458
Hf ×1 at 0.6091 0.8886 0.4964
Cr ×1 at 0.6432 0.1267 0.3378
Cr ×1 at 0.3703 0.1476 0.9425
Cr ×1 at 0.4084 0.3464 0.4449
Cr ×1 at 0.6063 0.6556 0.9381
Cr ×1 at 0.8820 0.1367 0.0595
Cr ×1 at 0.0858 0.8601 0.4684
Cr ×1 at 0.9151 0.3552 0.4602
Cr ×1 at 0.1149 0.6017 0.0192
Ag ×1 at 0.6524 0.1253 0.6679
Ag ×1 at 0.4129 0.8674 0.1536
Ag ×1 at 0.5700 0.3969 0.1417
Ag ×1 at 0.3220 0.6083 0.6686
Ag ×1 at 0.1527 0.1128 0.2780
Ag ×1 at 0.8811 0.8648 0.8901
Ag ×1 at 0.1667 0.4136 0.7757
Ag ×1 at 0.8537 0.6101 0.2829
S ×1 at 0.1154 0.0326 0.8620
S ×1 at 0.8717 0.9814 0.3790
S ×1 at 0.1598 0.4651 0.3789
S ×1 at 0.8727 0.5396 0.8803
S ×1 at 0.6465 0.0411 0.1668
S ×1 at 0.4005 0.9720 0.6509
S ×1 at 0.5878 0.4709 0.6683
S ×1 at 0.3368 0.5552 0.1604
S ×1 at 0.5931 0.0079 0.9123
S ×1 at 0.3881 0.9995 0.3964
S ×1 at 0.6371 0.4895 0.4101
S ×1 at 0.3797 0.5107 0.9166
S ×1 at 0.1220 0.0024 0.1136
S ×1 at 0.9095 0.9628 0.6130
S ×1 at 0.0408 0.4722 0.6032
S ×1 at 0.8963 0.4929 0.1225
S ×1 at 0.1607 0.2274 0.5158
S ×1 at 0.8566 0.7430 0.0479
S ×1 at 0.1467 0.2667 0.0278
S ×1 at 0.8438 0.7239 0.5151
S ×1 at 0.6576 0.2310 0.4979
S ×1 at 0.3380 0.7602 0.9910
S ×1 at 0.6362 0.2615 0.9990
S ×1 at 0.3447 0.7375 0.5120
S ×1 at 0.8892 0.2497 0.7620
S ×1 at 0.1185 0.7684 0.3028
S ×1 at 0.8880 0.2644 0.2938
S ×1 at 0.1045 0.7492 0.7551
S ×1 at 0.3780 0.2348 0.7848
S ×1 at 0.6141 0.7759 0.2958
S ×1 at 0.4245 0.2652 0.2820
S ×1 at 0.6108 0.7425 0.7810
Volume 134.2 Å³ per formula unit, formation energy -150 kcal/mol

### Tl2SnGe3O9
Space group P-3c1 (No. 165), 90 atoms in the conventional cell
Cell: a = 12.098 Å, c = 10.558 Å
Tl ×12 at 0.6394 0.6316 0.0271
Sn ×2 at 0.0000 0.0000 0.5000
Sn ×4 at 0.6667 0.3333 0.9913
Ge ×6 at 0.8092 0.8092 0.2500
Ge ×12 at 0.1645 0.4510 0.7500
O ×6 at 0.3419 0.3419 0.2500
O ×12 at 0.2284 0.3517 0.7172
O ×12 at 0.8943 0.0499 0.6117
O ×12 at 0.2055 0.5153 0.9011
O ×12 at 0.1859 0.5542 0.6270
Volume 223.0 Å³ per formula unit, formation energy -580 kcal/mol

### BaB12H12
Space group P31c (No. 159), 50 atoms in the conventional cell
Cell: a = 7.217 Å, c = 11.641 Å
Ba ×2 at 0.6667 0.3333 0.2627
B ×6 at 0.9178 0.3870 0.6105
B ×6 at 0.5104 0.2996 0.5233
B ×6 at 0.8218 0.3654 0.7532
B ×6 at 0.4143 0.2797 0.6658
H ×6 at 0.0939 0.4229 0.5871
H ×6 at 0.3967 0.2746 0.4430
H ×6 at 0.9280 0.3849 0.8361
H ×6 at 0.2359 0.2402 0.6859
Volume 262.6 Å³ per formula unit, formation energy -212 kcal/mol

### HoPd2Sn
Space group Fm-3m (No. 225), 16 atoms in the conventional cell
Cell: a = 6.664 Å
Ho ×4 at 0.5000 0.5000 0.0000
Sn ×4 at 0.0000 0.5000 0.0000
Pd ×8 at 0.7500 0.7500 0.7500
Volume 74.0 Å³ per formula unit, formation energy -92 kcal/mol

### Ca3Au7Ge4
Space group Imm2 (No. 44), 28 atoms in the conventional cell
Cell: a = 4.360 Å, b = 12.951 Å, c = 9.610 Å
Ca ×2 at 0.0000 0.0000 0.9981
Ca ×4 at 0.5000 0.8096 0.5043
Ge ×4 at 0.0000 0.1306 0.2740
Ge ×4 at 0.0000 0.3202 0.3576
Au ×4 at 0.0000 0.3408 0.6171
Au ×2 at 0.5000 0.0000 0.6948
Au ×4 at 0.0000 0.1338 0.7395
Au ×2 at 0.5000 0.0000 0.3102
Au ×2 at 0.0000 0.0000 0.5002
Volume 271.3 Å³ per formula unit, formation energy -146 kcal/mol

### CaCO3
Space group R-3c (No. 167), 30 atoms in the conventional cell
Cell: a = 4.990 Å, c = 16.902 Å
Ca ×6 at 0.3333 0.6667 0.1667
C ×6 at 0.6667 0.3333 0.0833
O ×18 at 0.6667 0.0762 0.0833
Volume 60.8 Å³ per formula unit, formation energy -292 kcal/mol